## Relaxed crystal structures (computed, ±0.05 eV/atom)

TiOs3
Space group Pm-3m (No. 221), 4 atoms in the conventional cell
Cell: a = 3.855 Å
Ti ×1; neighbours 12 Os at 2.73 Å, 6 Ti at 3.85 Å
Os ×3; neighbours 4 Ti at 2.73 Å, 8 Os at 2.73 Å
Volume 57.3 Å³ per formula unit, formation energy -0.092 eV/atom
Same arrangement of atoms: LaNd3, ZrRu3, HoIn3, NdIr3

---

MgSn3SiS5O24
Space group P1 (No. 1), 102 atoms in the conventional cell
Cell: a = 8.431 Å, b = 8.466 Å, c = 21.987 Å, α = 89.72 °, β = 89.70 °, γ = 60.15 °
Mg: neighbours 6 O at 1.91–2.16 Å
Si: neighbours 4 O at 1.56–1.66 Å
Sn: neighbours 6 O at 1.89–2.15 Å
S: neighbours 4 O at 1.42–1.51 Å
O: neighbours 0 to 1 S at 1.42–1.51 Å, 0 to 1 Mg at 1.91–2.16 Å, 0 to 1 Sn at 1.89–2.15 Å, 0 to 1 Si at 1.56–1.66 Å
Volume 453.7 Å³ per formula unit, formation energy -1.837 eV/atom

---

Li2NiVO4
Space group Imma (No. 74), 32 atoms in the conventional cell
Cell: a = 5.813 Å, b = 5.869 Å, c = 8.090 Å
Li ×4; neighbours 6 O at 2.01–2.09 Å
Li ×4; neighbours 6 O at 2.14–2.19 Å
V ×4; neighbours 6 O at 1.86–2.00 Å
Ni ×4; neighbours 6 O at 2.04 Å
O ×8; neighbours 1 V at 1.86 Å, 2 Ni at 2.05 Å, 3 Li at 2.09–2.19 Å
O ×8; neighbours 2 V at 2.00 Å, 3 Li at 2.01–2.14 Å, 1 Ni at 2.04 Å
Volume 69.0 Å³ per formula unit, formation energy -2.167 eV/atom

---

Ga2Te2Br7
Space group P2_1/c (No. 14), 44 atoms in the conventional cell
Cell: a = 10.088 Å, b = 10.704 Å, c = 13.801 Å, β = 98.76 °
Ga ×4; neighbours 4 Br at 2.29–2.44 Å
Ga ×4; neighbours 4 Br at 2.28–2.45 Å
Te ×4; neighbours 2 Te at 2.68 Å
Te ×4; neighbours 2 Te at 2.68 Å
Br ×4; neighbours 1 Ga at 2.28 Å
Br ×4; neighbours 1 Ga at 2.29 Å
Br ×4; neighbours 1 Ga at 2.34 Å
Br ×4; neighbours 1 Ga at 2.30 Å
Br ×4; neighbours 2 Ga at 2.44–2.45 Å
Br ×4; neighbours 1 Ga at 2.29 Å
Br ×4; neighbours 1 Ga at 2.33 Å
Volume 368.3 Å³ per formula unit, formation energy -0.766 eV/atom

---

RbNbSiO5
Space group C2 (No. 5), 256 atoms in the conventional cell
Cell: a = 39.962 Å, b = 10.231 Å, c = 10.222 Å, β = 104.78 °
Rb: neighbours 8 to 14 O at 2.75–3.75 Å
Nb: neighbours 6 O at 1.83–2.10 Å
Si: neighbours 4 O at 1.61–1.65 Å
O: neighbours 0 to 2 Si at 1.61–1.65 Å, 0 to 2 Nb at 1.83–2.10 Å, 1 to 3 Rb at 2.75–3.75 Å
Volume 126.3 Å³ per formula unit, formation energy -2.921 eV/atom

---

Tl2PrInSe4
Space group I-42m (No. 121), 16 atoms in the conventional cell
Cell: a = 7.764 Å, c = 7.219 Å
Pr ×2; neighbours 8 Se at 2.88–3.78 Å
Tl ×4; neighbours 8 Se at 3.25–3.47 Å
In ×2; neighbours 4 Se at 2.61 Å
Se ×8; neighbours 1 In at 2.61 Å, 2 Pr at 2.88–3.78 Å, 4 Tl at 3.25–3.47 Å
Volume 217.6 Å³ per formula unit, formation energy -0.973 eV/atom